Crystal structure (calculated, ±0.7 kcal/mol per atom)

### Ag2MgMn2O4
Space group Cm (No. 8), 18 atoms in the conventional cell
Cell: a = 5.564 Å, b = 2.998 Å, c = 14.413 Å, β = 91.98 °
Mg ×2 at 0.2507 0.0000 0.3680; neighbours 3 O at 1.93 Å
Mn ×2 at 0.4446 0.5000 0.5599; neighbours 4 O at 1.98–2.03 Å
Mn ×2 at 0.4185 0.5000 0.9756; neighbours 6 O at 1.95–2.24 Å
Ag ×2 at 0.0768 0.5000 0.1966; neighbours 1 O at 2.22 Å
Ag ×2 at 0.2769 0.0000 0.7631; neighbours 2 O at 2.06–2.09 Å
O ×2 at 0.0647 0.5000 0.0426; neighbours 3 Mn at 1.95–2.22 Å, 1 Ag at 2.22 Å
O ×2 at 0.2725 0.0000 0.9058; neighbours 3 Mn at 1.96–2.24 Å, 1 Ag at 2.06 Å
O ×2 at 0.2721 0.0000 0.6184; neighbours 3 Mn at 1.98 Å, 1 Ag at 2.09 Å
O ×2 at 0.4312 0.5000 0.4189; neighbours 3 Mg at 1.93 Å, 1 Mn at 2.03 Å
Volume 120.1 Å³ per formula unit, formation energy -311 kcal/mol